Crystal structures (computed, ±0.03 eV/atom)

### Na6MgO4
Space group P4_2/nmc (No. 137), 22 atoms in the conventional cell
Cell: a = 7.367 Å, c = 5.425 Å
Na ×8; neighbours 4 O at 2.34–2.36 Å
Na ×4; neighbours 4 O at 2.27–2.40 Å
Mg ×2; neighbours 4 O at 2.04 Å
O ×8; neighbours 1 Mg at 2.04 Å, 6 Na at 2.27–2.40 Å
Volume 147.2 Å³ per formula unit, formation energy −1.709 eV/atom
Same arrangement of atoms: Li6CuS4, Li6WN4, Na6CuO4, Na6FeO4

### NaMg4P3O12
Space group Pnma (No. 62), 80 atoms in the conventional cell
Cell: a = 9.706 Å, b = 6.289 Å, c = 15.339 Å
Na ×4; neighbours 6 O at 2.51–2.63 Å
Mg ×8; neighbours 5 O at 1.97–2.12 Å
Mg ×4; neighbours 5 O at 1.95–2.22 Å
Mg ×4; neighbours 5 O at 1.95–2.10 Å
P ×4; neighbours 4 O at 1.52–1.55 Å
P ×4; neighbours 4 O at 1.51–1.57 Å
P ×4; neighbours 4 O at 1.50–1.58 Å
O ×8; neighbours 1 P at 1.50 Å, 1 Mg at 1.95 Å, 1 Na at 2.63 Å
O ×8; neighbours 1 P at 1.53 Å, 1 Mg at 1.97 Å, 1 Na at 2.51 Å
O ×4; neighbours 1 P at 1.54 Å, 2 Mg at 2.06 Å
O ×4; neighbours 1 P at 1.57 Å, 3 Mg at 2.10 Å
O ×4; neighbours 1 P at 1.52 Å, 2 Mg at 1.95–2.10 Å
O ×8; neighbours 1 P at 1.51 Å, 1 Mg at 2.00 Å, 1 Na at 2.63 Å
O ×4; neighbours 1 P at 1.58 Å, 3 Mg at 2.12–2.22 Å
O ×4; neighbours 1 P at 1.56 Å, 2 Mg at 2.05 Å
O ×4; neighbours 1 P at 1.55 Å, 2 Mg at 1.95–2.10 Å
Volume 234.1 Å³ per formula unit, formation energy −2.934 eV/atom

### NaMgPO4
Space group P2_12_12_1 (No. 19), 84 atoms in the conventional cell
Cell: a = 6.782 Å, b = 8.776 Å, c = 15.189 Å
Na ×4; neighbours 8 O at 2.26–2.70 Å
Na ×4; neighbours 10 O at 2.28–3.02 Å
Na ×4; neighbours 8 O at 2.28–2.74 Å
Mg ×4; neighbours 5 O at 1.97–2.16 Å
Mg ×4; neighbours 5 O at 1.95–2.13 Å
Mg ×4; neighbours 6 O at 2.02–2.46 Å
P ×4; neighbours 4 O at 1.53–1.56 Å
P ×4; neighbours 4 O at 1.52–1.55 Å
P ×4; neighbours 4 O at 1.53–1.55 Å
O ×4; neighbours 1 P at 1.55 Å, 2 Mg at 2.07–2.46 Å, 2 Na at 2.40–2.60 Å
O ×4; neighbours 1 P at 1.53 Å, 1 Mg at 1.95 Å, 2 Na at 2.28–2.63 Å
O ×4; neighbours 1 P at 1.53 Å, 1 Mg at 1.97 Å, 2 Na at 2.37–2.86 Å
O ×4; neighbours 1 P at 1.53 Å, 1 Mg at 2.02 Å, 3 Na at 2.28–3.02 Å
O ×4; neighbours 1 P at 1.55 Å, 2 Mg at 2.12 Å, 2 Na at 2.46–2.61 Å
O ×4; neighbours 1 P at 1.52 Å, 1 Mg at 1.95 Å, 2 Na at 2.31–2.83 Å
O ×4; neighbours 1 P at 1.54 Å, 1 Mg at 2.01 Å, 2 Na at 2.32–2.57 Å
O ×4; neighbours 1 P at 1.55 Å, 2 Mg at 2.10–2.16 Å, 2 Na at 2.50–2.63 Å
O ×4; neighbours 1 P at 1.53 Å, 1 Mg at 2.05 Å, 2 Na at 2.35–2.59 Å
O ×4; neighbours 1 P at 1.56 Å, 2 Mg at 2.13–2.14 Å, 2 Na at 2.42–2.64 Å
O ×4; neighbours 1 P at 1.53 Å, 1 Mg at 1.97 Å, 3 Na at 2.26–2.96 Å
O ×4; neighbours 1 P at 1.53 Å, 1 Mg at 2.03 Å, 2 Na at 2.35–2.70 Å
Volume 75.3 Å³ per formula unit, formation energy −2.840 eV/atom

### Na7Mg4P3S3O24
Space group P1 (No. 1), 123 atoms in the conventional cell
Cell: a = 8.828 Å, b = 8.840 Å, c = 21.248 Å, α = 90.03 °, β = 90.21 °, γ = 119.95 °
Na: neighbours 6 to 9 O at 2.31–3.05 Å
Mg: neighbours 6 O at 1.93–2.26 Å
P: neighbours 4 O at 1.52–1.56 Å
S: neighbours 4 O at 1.45–1.49 Å
O: neighbours 0 to 1 P at 1.52–1.56 Å, 1 Mg at 1.93–2.26 Å, 0 to 3 Na at 2.31–3.05 Å, 0 to 1 S at 1.45–1.49 Å
Volume 478.9 Å³ per formula unit, formation energy −2.479 eV/atom

### Na3Mg2PS2O12
Space group Cc (No. 9), 240 atoms in the conventional cell
Cell: a = 15.233 Å, b = 8.763 Å, c = 21.368 Å, β = 90.43 °
Na ×4; neighbours 8 O at 2.34–2.87 Å
Na ×4; neighbours 8 O at 2.36–2.99 Å
Na ×4; neighbours 9 O at 2.35–3.00 Å
Na ×4; neighbours 8 O at 2.36–3.00 Å
Na ×4; neighbours 7 O at 2.34–2.73 Å
Na ×4; neighbours 7 O at 2.34–2.71 Å
Na ×4; neighbours 6 O at 2.36–2.46 Å
Na ×4; neighbours 6 O at 2.39–2.45 Å
Na ×4; neighbours 6 O at 2.34–2.52 Å
Mg ×4; neighbours 6 O at 2.00–2.19 Å
Mg ×4; neighbours 6 O at 1.97–2.15 Å
Mg ×4; neighbours 6 O at 1.97–2.20 Å
Mg ×4; neighbours 6 O at 1.98–2.21 Å
Mg ×4; neighbours 6 O at 1.98–2.13 Å
Mg ×4; neighbours 6 O at 2.00–2.16 Å
P ×4; neighbours 4 O at 1.52–1.56 Å
P ×4; neighbours 4 O at 1.52–1.56 Å
P ×4; neighbours 4 O at 1.53 Å
S ×4; neighbours 4 O at 1.47 Å
S ×4; neighbours 4 O at 1.45–1.48 Å
S ×4; neighbours 4 O at 1.45–1.49 Å
S ×4; neighbours 4 O at 1.47 Å
S ×4; neighbours 4 O at 1.45–1.49 Å
S ×4; neighbours 4 O at 1.45–1.49 Å
O ×4; neighbours 1 P at 1.52 Å, 1 Mg at 2.00 Å, 1 Na at 2.34 Å
O ×4; neighbours 1 S at 1.47 Å, 1 Mg at 2.08 Å, 1 Na at 2.50 Å
O ×4; neighbours 1 S at 1.45 Å, 1 Mg at 2.00 Å, 1 Na at 2.81 Å
O ×4; neighbours 1 P at 1.53 Å, 1 Mg at 1.97 Å, 2 Na at 2.45–2.73 Å
O ×4; neighbours 1 S at 1.47 Å, 1 Mg at 2.11 Å, 1 Na at 2.38 Å
O ×4; neighbours 1 S at 1.47 Å, 1 Mg at 2.03 Å, 2 Na at 2.87–2.99 Å
O ×4; neighbours 1 S at 1.45 Å, 1 Mg at 2.01 Å
O ×4; neighbours 1 S at 1.47 Å, 1 Mg at 2.11 Å, 2 Na at 2.84–2.86 Å
O ×4; neighbours 1 P at 1.53 Å, 1 Mg at 1.97 Å, 2 Na at 2.36–2.84 Å
O ×4; neighbours 1 S at 1.45 Å, 1 Mg at 1.98 Å, 1 Na at 3.00 Å
O ×4; neighbours 1 P at 1.52 Å, 1 Mg at 2.00 Å, 2 Na at 2.34–3.00 Å
O ×4; neighbours 1 S at 1.47 Å, 1 Mg at 2.09 Å, 2 Na at 2.71–2.92 Å
O ×4; neighbours 1 S at 1.45 Å, 1 Mg at 2.02 Å
O ×4; neighbours 1 S at 1.47 Å, 1 Mg at 2.08 Å, 1 Na at 2.40 Å
O ×4; neighbours 1 P at 1.54 Å, 1 Mg at 1.98 Å, 2 Na at 2.50–2.73 Å
O ×4; neighbours 1 S at 1.47 Å, 1 Mg at 2.06 Å, 1 Na at 2.60 Å
O ×4; neighbours 1 P at 1.54 Å, 1 Mg at 2.00 Å, 2 Na at 2.40–2.68 Å
O ×4; neighbours 1 S at 1.45 Å, 1 Mg at 2.01 Å
O ×4; neighbours 1 S at 1.49 Å, 1 Mg at 2.19 Å, 3 Na at 2.42–2.57 Å
O ×4; neighbours 1 P at 1.53 Å, 1 Mg at 2.05 Å, 2 Na at 2.37 Å
O ×4; neighbours 1 S at 1.47 Å, 1 Mg at 2.09 Å, 2 Na at 2.41 Å
O ×4; neighbours 1 S at 1.49 Å, 1 Mg at 2.15 Å, 3 Na at 2.40–2.52 Å
O ×4; neighbours 1 S at 1.47 Å, 1 Mg at 2.14 Å, 2 Na at 2.42–2.45 Å
O ×4; neighbours 1 P at 1.53 Å, 1 Mg at 2.02 Å, 2 Na at 2.36 Å
O ×4; neighbours 1 P at 1.54 Å, 1 Mg at 2.02 Å, 2 Na at 2.34–2.39 Å
O ×4; neighbours 1 S at 1.48 Å, 1 Mg at 2.20 Å, 3 Na at 2.45–2.56 Å
O ×4; neighbours 1 S at 1.47 Å, 1 Mg at 2.12 Å, 2 Na at 2.40–2.42 Å
O ×4; neighbours 1 S at 1.47 Å, 1 Mg at 2.08 Å, 2 Na at 2.39–2.43 Å
O ×4; neighbours 1 S at 1.49 Å, 1 Mg at 2.21 Å, 3 Na at 2.43–2.58 Å
O ×4; neighbours 1 P at 1.53 Å, 1 Mg at 2.04 Å, 2 Na at 2.34–2.39 Å
O ×4; neighbours 1 S at 1.47 Å, 1 Mg at 2.11 Å, 2 Na at 2.34–2.45 Å
O ×4; neighbours 1 P at 1.56 Å, 1 Mg at 2.07 Å, 3 Na at 2.35–2.52 Å
O ×4; neighbours 1 S at 1.47 Å, 1 Mg at 2.13 Å, 2 Na at 2.45–2.49 Å
O ×4; neighbours 1 P at 1.56 Å, 1 Mg at 2.04 Å, 3 Na at 2.38–2.46 Å
O ×4; neighbours 1 S at 1.47 Å, 1 Mg at 2.13 Å, 2 Na at 2.38–2.51 Å
O ×4; neighbours 1 S at 1.47 Å, 1 Mg at 2.16 Å, 2 Na at 2.43–2.45 Å
Volume 237.7 Å³ per formula unit, formation energy −2.386 eV/atom

### Na5Mg4PS5O24
Space group P1 (No. 1), 117 atoms in the conventional cell
Cell: a = 8.715 Å, b = 8.715 Å, c = 21.510 Å, α = 89.82 °, β = 89.69 °, γ = 60.03 °
Na: neighbours 6 to 10 O at 2.29–3.02 Å
Mg: neighbours 6 O at 1.94–2.19 Å
P: neighbours 4 O at 1.52–1.56 Å
S: neighbours 4 O at 1.45–1.49 Å
O: neighbours 0 to 1 P at 1.52–1.56 Å, 1 Mg at 1.94–2.19 Å, 0 to 3 Na at 2.29–3.02 Å, 0 to 1 S at 1.45–1.49 Å
Volume 471.7 Å³ per formula unit, formation energy −2.294 eV/atom